# Relaxed crystal structures (calculated, from a machine-learned potential, ±3 kJ/mol per atom)

### Na5Mg2In2P3S3O24
Space group P1 (No. 1), 117 atoms in the conventional cell
Cell: a = 8.813 Å, b = 8.840 Å, c = 21.782 Å, α = 89.41 °, β = 89.61 °, γ = 60.26 °
Na: neighbours 6 to 9 O at 2.26–3.01 Å
Mg: neighbours 6 O at 1.95–2.32 Å
In: neighbours 6 O at 2.00–2.22 Å
P: neighbours 4 O at 1.50–1.57 Å
S: neighbours 4 O at 1.44–1.49 Å
O: neighbours 0 to 1 P at 1.50–1.57 Å, 0 to 1 Mg at 1.95–2.32 Å, 0 to 1 S at 1.44–1.49 Å, 0 to 3 Na at 2.26–3.01 Å, 0 to 1 In at 2.00–2.22 Å
Volume 491.1 Å³ per formula unit, formation energy -8653 kJ/mol

### Na2MgInPS2O12
Space group Cc (No. 9), 228 atoms in the conventional cell
Cell: a = 15.141 Å, b = 8.788 Å, c = 21.926 Å, β = 90.32 °
Na ×4; neighbours 7 O at 2.30–2.66 Å
Na ×4; neighbours 8 O at 2.36–2.81 Å
Na ×4; neighbours 8 O at 2.35–2.99 Å
Na ×4; neighbours 6 O at 2.33–2.62 Å
Na ×4; neighbours 6 O at 2.35–2.53 Å
Na ×4; neighbours 6 O at 2.37–2.61 Å
Mg ×4; neighbours 6 O at 2.01–2.21 Å
Mg ×4; neighbours 6 O at 2.00–2.17 Å
Mg ×4; neighbours 6 O at 2.02–2.17 Å
In ×4; neighbours 6 O at 2.05–2.19 Å
In ×4; neighbours 6 O at 2.00–2.20 Å
In ×4; neighbours 6 O at 2.01–2.22 Å
P ×4; neighbours 4 O at 1.51–1.56 Å
P ×4; neighbours 4 O at 1.51–1.56 Å
P ×4; neighbours 4 O at 1.51–1.56 Å
S ×4; neighbours 4 O at 1.45–1.48 Å
S ×4; neighbours 4 O at 1.44–1.49 Å
S ×4; neighbours 4 O at 1.45–1.49 Å
S ×4; neighbours 4 O at 1.46–1.48 Å
S ×4; neighbours 4 O at 1.45–1.49 Å
S ×4; neighbours 4 O at 1.44–1.49 Å
O ×4; neighbours 1 P at 1.52 Å, 1 Mg at 2.08 Å, 1 Na at 2.37 Å
O ×4; neighbours 1 S at 1.45 Å, 1 Mg at 2.03 Å
O ×4; neighbours 1 S at 1.44 Å, 1 Mg at 2.03 Å
O ×4; neighbours 1 P at 1.55 Å, 1 In at 2.05 Å, 2 Na at 2.59–2.66 Å
O ×4; neighbours 1 S at 1.47 Å, 1 In at 2.09 Å
O ×4; neighbours 1 S at 1.48 Å, 1 In at 2.11 Å
O ×4; neighbours 1 S at 1.45 Å, 1 Mg at 2.06 Å
O ×4; neighbours 1 S at 1.46 Å, 1 Mg at 2.09 Å, 1 Na at 2.74 Å
O ×4; neighbours 1 P at 1.51 Å, 1 Mg at 2.00 Å, 1 Na at 2.30 Å
O ×4; neighbours 1 S at 1.48 Å, 1 In at 2.10 Å, 1 Na at 2.81 Å
O ×4; neighbours 1 P at 1.52 Å, 1 In at 2.00 Å
O ×4; neighbours 1 S at 1.48 Å, 1 In at 2.17 Å, 1 Na at 2.52 Å
O ×4; neighbours 1 S at 1.45 Å, 1 Mg at 2.13 Å, 1 Na at 2.99 Å
O ×4; neighbours 1 S at 1.44 Å, 1 Mg at 2.02 Å
O ×4; neighbours 1 P at 1.52 Å, 1 Mg at 2.03 Å, 1 Na at 2.36 Å
O ×4; neighbours 1 S at 1.49 Å, 1 In at 2.16 Å, 1 Na at 2.59 Å
O ×4; neighbours 1 P at 1.55 Å, 1 In at 2.01 Å, 1 Na at 2.48 Å
O ×4; neighbours 1 S at 1.47 Å, 1 In at 2.09 Å
O ×4; neighbours 1 S at 1.47 Å, 1 Mg at 2.21 Å, 2 Na at 2.35–2.45 Å
O ×4; neighbours 1 P at 1.51 Å, 1 Mg at 2.01 Å, 1 Na at 2.33 Å
O ×4; neighbours 1 S at 1.47 Å, 1 Mg at 2.11 Å, 2 Na at 2.49 Å
O ×4; neighbours 1 S at 1.49 Å, 1 In at 2.19 Å, 2 Na at 2.51–2.62 Å
O ×4; neighbours 1 S at 1.47 Å, 1 In at 2.14 Å, 1 Na at 2.60 Å
O ×4; neighbours 1 P at 1.56 Å, 1 In at 2.09 Å, 2 Na at 2.37–2.40 Å
O ×4; neighbours 1 P at 1.51 Å, 1 Mg at 2.01 Å, 1 Na at 2.38 Å
O ×4; neighbours 1 S at 1.47 Å, 1 Mg at 2.16 Å, 2 Na at 2.35–2.47 Å
O ×4; neighbours 1 S at 1.47 Å, 1 Mg at 2.17 Å, 2 Na at 2.37–2.47 Å
O ×4; neighbours 1 S at 1.47 Å, 1 In at 2.15 Å, 1 Na at 2.53 Å
O ×4; neighbours 1 S at 1.49 Å, 1 In at 2.20 Å, 2 Na at 2.45–2.50 Å
O ×4; neighbours 1 P at 1.56 Å, 1 In at 2.09 Å, 2 Na at 2.41–2.43 Å
O ×4; neighbours 1 S at 1.45 Å, 1 Mg at 2.13 Å, 1 Na at 2.37 Å
O ×4; neighbours 1 P at 1.53 Å, 1 Mg at 2.04 Å, 2 Na at 2.37–2.40 Å
O ×4; neighbours 1 S at 1.47 Å, 1 Mg at 2.17 Å, 2 Na at 2.46–2.49 Å
O ×4; neighbours 1 P at 1.56 Å, 1 In at 2.09 Å, 2 Na at 2.36–2.61 Å
O ×4; neighbours 1 S at 1.47 Å, 1 In at 2.13 Å, 1 Na at 2.44 Å
O ×4; neighbours 1 S at 1.49 Å, 1 In at 2.22 Å, 2 Na at 2.42–2.48 Å
Volume 243.1 Å³ per formula unit, formation energy -4023 kJ/mol